# Crystal structures (computed, from a machine-learned potential, ±6 kJ/mol per atom)

### LiAg2TaNbO6
Space group P4/mmm (No. 123), 11 atoms in the conventional cell
Cell: a = 4.008 Å, c = 8.018 Å
Li ×1 at 0.5000 0.5000 0.5000; neighbours 4 O at 2.00 Å
Ta ×1 at 0.0000 0.0000 0.5000; neighbours 6 O at 1.98–2.00 Å
Nb ×1 at 0.0000 0.0000 0.0000; neighbours 6 O at 2.00–2.03 Å
Ag ×2 at 0.5000 0.5000 0.8057; neighbours 4 O at 2.54 Å
O ×2 at 0.0000 0.5000 0.0000; neighbours 2 Nb at 2.00 Å, 4 Ag at 2.54 Å
O ×2 at 0.0000 0.5000 0.5000; neighbours 2 Li at 2.00 Å, 2 Ta at 2.00 Å
O ×2 at 0.0000 0.0000 0.7470; neighbours 1 Ta at 1.98 Å, 1 Nb at 2.03 Å
Volume 128.8 Å³ per formula unit, formation energy -2099 kJ/mol

### Th3Ru4Os2
Space group P-1 (No. 2), 18 atoms in the conventional cell
Cell: a = 5.247 Å, b = 5.351 Å, c = 13.443 Å, α = 89.01 °, β = 88.72 °, γ = 62.40 °
Th ×2 at 0.3419 0.3361 0.7905; neighbours 8 Ru at 3.05–3.22 Å, 4 Os at 3.20–3.22 Å, 4 Th at 3.23–3.35 Å
Th ×2 at 0.9940 0.0013 0.1250; neighbours 7 Ru at 3.06–3.22 Å, 5 Os at 3.14–3.23 Å, 4 Th at 3.23–3.36 Å
Th ×2 at 0.6669 0.6690 0.4580; neighbours 9 Ru at 3.06–3.22 Å, 3 Os at 3.20–3.23 Å, 4 Th at 3.22–3.35 Å
Os ×1 at 0.5000 0.5000 0.0000; neighbours 2 Os at 2.62 Å, 4 Ru at 2.68–2.70 Å, 6 Th at 3.20–3.23 Å
Os ×2 at 0.1626 0.1670 0.3338; neighbours 6 Ru at 2.62–2.68 Å, 6 Th at 3.20–3.23 Å
Os ×1 at 0.0000 0.5000 0.0000; neighbours 2 Os at 2.62 Å, 4 Ru at 2.73–2.75 Å, 6 Th at 3.14–3.21 Å
Ru ×2 at 0.6633 0.1662 0.3337; neighbours 2 Os at 2.62 Å, 4 Ru at 2.74 Å, 6 Th at 3.11–3.20 Å
Ru ×2 at 0.3249 0.3320 0.1671; neighbours 3 Os at 2.66–2.73 Å, 3 Ru at 2.75 Å, 6 Th at 3.06–3.22 Å
Ru ×1 at 0.0000 0.0000 0.5000; neighbours 2 Os at 2.66 Å, 4 Ru at 2.75 Å, 6 Th at 3.08–3.22 Å
Ru ×1 at 0.5000 0.0000 0.0000; neighbours 4 Os at 2.68–2.75 Å, 2 Ru at 2.75 Å, 6 Th at 3.11–3.22 Å
Ru ×2 at 0.1629 0.6662 0.3336; neighbours 2 Os at 2.67 Å, 4 Ru at 2.74 Å, 6 Th at 3.05–3.21 Å
Volume 167.2 Å³ per formula unit, formation energy -218 kJ/mol

### Zn2MnSiO6
Space group P2_1 (No. 4), 40 atoms in the conventional cell
Cell: a = 7.775 Å, b = 5.130 Å, c = 11.101 Å, β = 97.02 °
Mn ×2 at 0.1686 0.7510 0.4631; neighbours 6 O at 1.82–2.16 Å, 1 Mn at 2.78 Å
Mn ×2 at 0.2866 0.2621 0.5449; neighbours 5 O at 1.80–1.94 Å, 1 Mn at 2.78 Å
Zn ×2 at 0.9004 0.4021 0.2588; neighbours 4 O at 1.91–2.02 Å
Zn ×2 at 0.5943 0.5873 0.7204; neighbours 4 O at 1.93–2.03 Å
Zn ×2 at 0.0675 0.0825 0.0644; neighbours 4 O at 1.93–2.02 Å
Zn ×2 at 0.4563 0.9170 0.9242; neighbours 4 O at 1.92–1.97 Å
Si ×2 at 0.2179 0.5974 0.1829; neighbours 4 O at 1.61–1.64 Å
Si ×2 at 0.2779 0.4042 0.8287; neighbours 4 O at 1.61–1.65 Å
O ×2 at 0.1111 0.6022 0.3015; neighbours 1 Si at 1.64 Å, 1 Zn at 1.94 Å, 1 Mn at 1.95 Å
O ×2 at 0.3718 0.4017 0.7034; neighbours 1 Si at 1.65 Å, 1 Mn at 1.94 Å, 1 Zn at 1.96 Å
O ×2 at 0.2618 0.8910 0.1443; neighbours 1 Si at 1.61 Å, 2 Zn at 1.93–2.03 Å
O ×2 at 0.2463 0.1078 0.8713; neighbours 1 Si at 1.62 Å, 2 Zn at 1.93–2.02 Å
O ×2 at 0.9022 0.0608 0.1909; neighbours 1 Si at 1.61 Å, 2 Zn at 1.91–2.02 Å
O ×2 at 0.6057 0.9292 0.7931; neighbours 1 Si at 1.61 Å, 2 Zn at 1.93–1.97 Å
O ×2 at 0.0883 0.4595 0.0746; neighbours 1 Si at 1.63 Å, 2 Zn at 1.94 Å
O ×2 at 0.4121 0.5480 0.9307; neighbours 1 Si at 1.62 Å, 2 Zn at 1.92 Å
O ×2 at 0.2515 0.0634 0.4041; neighbours 2 Mn at 1.86–1.87 Å, 1 Zn at 1.94 Å
O ×2 at 0.2317 0.9377 0.6063; neighbours 2 Mn at 1.87 Å, 1 Zn at 1.92 Å
O ×2 at 0.9183 0.9309 0.4664; neighbours 3 Mn at 1.80–2.16 Å
O ×2 at 0.6308 0.0639 0.5224; neighbours 2 Mn at 1.82–1.87 Å
Volume 109.9 Å³ per formula unit, formation energy -2112 kJ/mol

### Li10Ti4O13
Space group P-1 (No. 2), 54 atoms in the conventional cell
Cell: a = 7.607 Å, b = 8.834 Å, c = 10.505 Å, α = 114.75 °, β = 95.67 °, γ = 103.60 °
Li ×2 at 0.5289 0.2974 0.9016; neighbours 4 O at 1.90–2.13 Å
Li ×2 at 0.1630 0.3628 0.8904; neighbours 4 O at 1.91–2.07 Å
Li ×2 at 0.2041 0.7630 0.9658; neighbours 4 O at 1.97–2.03 Å
Li ×2 at 0.8085 0.8459 0.9005; neighbours 4 O at 2.01–2.11 Å
Li ×2 at 0.5249 0.9295 0.8847; neighbours 4 O at 1.90–2.02 Å
Li ×2 at 0.9844 0.2806 0.5622; neighbours 4 O at 1.92–2.24 Å
Li ×2 at 0.4019 0.1429 0.6366; neighbours 3 O at 1.82–2.02 Å
Li ×2 at 0.1402 0.5832 0.5813; neighbours 4 O at 1.89–1.99 Å
Li ×2 at 0.5443 0.2013 0.3959; neighbours 3 O at 1.88–2.04 Å
Li ×2 at 0.7666 0.6909 0.6146; neighbours 4 O at 1.93–2.12 Å
Ti ×2 at 0.7913 0.0705 0.7259; neighbours 4 O at 1.74–1.90 Å
Ti ×2 at 0.8384 0.4788 0.7726; neighbours 4 O at 1.77–1.88 Å
Ti ×2 at 0.4214 0.5221 0.7456; neighbours 4 O at 1.78–1.90 Å
Ti ×2 at 0.1806 0.9779 0.7810; neighbours 4 O at 1.77–1.88 Å
O ×2 at 0.6346 0.1107 0.8375; neighbours 1 Ti at 1.75 Å, 3 Li at 1.90–1.99 Å
O ×2 at 0.2743 0.1874 0.7925; neighbours 1 Ti at 1.77 Å, 3 Li at 1.91–1.94 Å
O ×2 at 0.3289 0.5805 0.9039; neighbours 1 Ti at 1.79 Å, 3 Li at 1.92–1.98 Å
O ×2 at 0.9251 0.6713 0.9401; neighbours 1 Ti at 1.78 Å, 3 Li at 2.03–2.11 Å
O ×2 at 0.9303 0.2900 0.7441; neighbours 2 Ti at 1.88–1.90 Å, 2 Li at 1.97–2.00 Å
O ×2 at 0.5830 0.3875 0.7459; neighbours 2 Ti at 1.86–1.90 Å, 2 Li at 2.02–2.13 Å
O ×2 at 0.2889 0.9747 0.9404; neighbours 1 Ti at 1.81 Å, 4 Li at 1.93–2.11 Å
O ×2 at 0.5630 0.7163 0.7399; neighbours 1 Ti at 1.83 Å, 4 Li at 1.97–2.12 Å
O ×2 at 0.2389 0.4072 0.5887; neighbours 1 Ti at 1.78 Å, 3 Li at 1.90–1.93 Å
O ×2 at 0.9006 0.5252 0.6319; neighbours 1 Ti at 1.77 Å, 4 Li at 1.96–2.24 Å
O ×2 at 0.9241 0.9363 0.7719; neighbours 2 Ti at 1.88 Å, 2 Li at 2.01–2.06 Å
O ×2 at 0.2166 0.8195 0.6171; neighbours 1 Ti at 1.80 Å, 3 Li at 1.88–2.02 Å
O ×2 at 0.3497 0.0724 0.4436; neighbours 1 Ti at 1.74 Å, 2 Li at 1.82–1.89 Å
Volume 303.7 Å³ per formula unit, formation energy -6997 kJ/mol

### K2NaMgTiOF5
Space group P1 (No. 1), 11 atoms in the conventional cell
Cell: a = 5.796 Å, b = 5.831 Å, c = 5.956 Å, α = 62.01 °, β = 74.70 °, γ = 75.39 °
K ×1 at 0.7963 0.3735 0.3196; neighbours 7 F at 2.72–3.37 Å, 2 O at 2.75–3.15 Å
K ×1 at 0.0856 0.6423 0.5961; neighbours 5 F at 2.51–2.76 Å, 1 O at 2.81 Å
Na ×1 at 0.5404 0.8059 0.6719; neighbours 4 F at 2.20–2.40 Å, 1 O at 2.20 Å
Mg ×1 at 0.5257 0.0924 0.0186; neighbours 4 F at 1.93–2.07 Å, 1 O at 1.95 Å
Ti ×1 at 0.0142 0.9934 0.9924; neighbours 1 O at 2.02 Å, 5 F at 2.06–2.29 Å
O ×1 at 0.7312 0.8752 0.2784; neighbours 1 Mg at 1.95 Å, 1 Ti at 2.02 Å, 1 Na at 2.20 Å, 3 K at 2.75–3.15 Å
F ×1 at 0.7875 0.9473 0.7857; neighbours 1 Mg at 2.07 Å, 1 Ti at 2.16 Å, 1 Na at 2.20 Å, 3 K at 2.59–3.37 Å
F ×1 at 0.7362 0.3679 0.8711; neighbours 1 Mg at 1.98 Å, 1 Ti at 2.29 Å, 1 Na at 2.37 Å, 3 K at 2.60–3.20 Å
F ×1 at 0.2392 0.6585 0.9887; neighbours 1 Ti at 2.06 Å, 1 Na at 2.20 Å, 2 K at 2.76–3.11 Å
F ×1 at 0.2062 0.0591 0.2242; neighbours 1 Mg at 1.93 Å, 1 Ti at 2.19 Å, 2 K at 2.51–2.72 Å
F ×1 at 0.3377 0.1845 0.7428; neighbours 1 Mg at 2.00 Å, 1 Ti at 2.23 Å, 1 Na at 2.40 Å, 2 K at 2.56–3.16 Å
Volume 169.5 Å³ per formula unit, formation energy -3045 kJ/mol

### Ba2PrTaO6
Space group C2/m (No. 12), 20 atoms in the conventional cell
Cell: a = 10.434 Å, b = 6.029 Å, c = 6.092 Å, β = 125.29 °
Ba ×4 at 0.7487 0.5000 0.7443; neighbours 12 O at 2.69–3.41 Å
Pr ×2 at 0.5000 0.5000 0.0000; neighbours 6 O at 2.33 Å
Ta ×2 at 0.0000 0.5000 0.5000; neighbours 6 O at 2.00 Å
O ×8 at 0.0343 0.7329 0.3061; neighbours 1 Ta at 2.00 Å, 1 Pr at 2.33 Å, 4 Ba at 2.80–3.28 Å
O ×4 at 0.2705 0.0000 0.2068; neighbours 1 Ta at 2.00 Å, 1 Pr at 2.33 Å, 4 Ba at 2.69–3.41 Å
Volume 156.4 Å³ per formula unit, formation energy -3320 kJ/mol

### Mn3Fe9C4
Space group P1 (No. 1), 16 atoms in the conventional cell
Cell: a = 4.501 Å, b = 5.069 Å, c = 6.666 Å, α = 89.97 °, β = 89.15 °, γ = 89.93 °
Mn ×1 at 0.6634 0.6790 0.9355; neighbours 3 C at 2.02–2.29 Å, 12 Fe at 2.47–3.63 Å, 2 Mn at 3.62–3.64 Å
Mn ×1 at 0.8398 0.1815 0.5628; neighbours 3 C at 2.02–2.26 Å, 10 Fe at 2.46–3.64 Å, 4 Mn at 2.50–3.64 Å
Mn ×1 at 0.3405 0.3228 0.4342; neighbours 3 C at 2.00–2.34 Å, 12 Fe at 2.47–3.62 Å, 2 Mn at 2.50–2.52 Å
Fe ×1 at 0.1636 0.8256 0.0696; neighbours 3 C at 2.00–2.41 Å, 9 Fe at 2.45–2.68 Å, 4 Mn at 2.52–3.62 Å
Fe ×1 at 0.3307 0.3190 0.0644; neighbours 3 C at 2.02–2.35 Å, 3 Mn at 2.47–3.63 Å, 9 Fe at 2.49–2.71 Å
Fe ×1 at 0.1669 0.8182 0.4376; neighbours 3 C at 2.01–2.30 Å, 8 Fe at 2.45–2.71 Å, 4 Mn at 2.49–3.64 Å
Fe ×1 at 0.6670 0.6788 0.5643; neighbours 3 C at 2.01–2.39 Å, 5 Mn at 2.47–3.62 Å, 7 Fe at 2.49–2.68 Å
Fe ×1 at 0.8307 0.1760 0.9322; neighbours 3 C at 2.02–2.44 Å, 3 Mn at 2.46–2.66 Å, 8 Fe at 2.50–2.66 Å
Fe ×1 at 0.1593 0.5369 0.7510; neighbours 2 C at 1.97 Å, 8 Fe at 2.49–2.68 Å, 4 Mn at 2.50–2.70 Å
Fe ×1 at 0.3379 0.0372 0.7504; neighbours 2 C at 1.97–1.99 Å, 8 Fe at 2.50–2.66 Å, 4 Mn at 2.56–2.68 Å
Fe ×1 at 0.8396 0.4616 0.2476; neighbours 2 C at 1.97 Å, 4 Mn at 2.49–2.68 Å, 8 Fe at 2.49–2.71 Å
Fe ×1 at 0.6607 0.9637 0.2516; neighbours 2 C at 1.97 Å, 3 Mn at 2.50–2.61 Å, 9 Fe at 2.50–2.71 Å
C ×1 at 0.9400 0.8761 0.7462; neighbours 6 Fe at 1.97–2.41 Å, 2 Mn at 2.02 Å
C ×1 at 0.5584 0.3764 0.7485; neighbours 5 Fe at 1.97–2.35 Å, 3 Mn at 2.02–2.34 Å
C ×1 at 0.0598 0.1233 0.2597; neighbours 6 Fe at 1.97–2.44 Å, 2 Mn at 2.00–2.26 Å
C ×1 at 0.4416 0.6238 0.2444; neighbours 6 Fe at 1.97–2.39 Å, 2 Mn at 2.03–2.29 Å
Volume 152.1 Å³ per formula unit, formation energy 135 kJ/mol

### NaLiAs2S4
Space group P1 (No. 1), 8 atoms in the conventional cell
Cell: a = 5.458 Å, b = 5.558 Å, c = 6.544 Å, α = 67.64 °, β = 68.53 °, γ = 89.80 °
Na ×1 at 0.5298 0.7799 0.9458; neighbours 6 S at 2.75–3.06 Å
Li ×1 at 0.0225 0.2477 0.9644; neighbours 6 S at 2.65–2.83 Å
As ×1 at 0.8459 0.5262 0.3941; neighbours 3 S at 2.18–2.33 Å
As ×1 at 0.3481 0.0941 0.3875; neighbours 3 S at 2.18–2.33 Å
S ×1 at 0.4918 0.2591 0.9971; neighbours 1 As at 2.18 Å, 2 Li at 2.65–2.83 Å, 2 Na at 2.78–2.81 Å
S ×1 at 0.0035 0.7358 0.0040; neighbours 1 As at 2.18 Å, 2 Na at 2.75 Å, 2 Li at 2.76–2.82 Å
S ×1 at 0.7458 0.0992 0.4418; neighbours 2 As at 2.31 Å, 1 Li at 2.70 Å, 1 Na at 2.85 Å
S ×1 at 0.2228 0.4489 0.4837; neighbours 2 As at 2.32–2.33 Å, 1 Li at 2.67 Å, 1 Na at 3.06 Å
Volume 168.7 Å³ per formula unit, formation energy -555 kJ/mol